# Relaxed crystal structures (calculated, machine-learned potential, ±0.07 eV/atom)

CH13B10NS
Space group P2_1/c (No. 14), 104 atoms in the conventional cell
Cell: a = 7.725 Å, b = 14.450 Å, c = 10.768 Å, β = 123.28 °
B ×4 at 0.7237 0.7061 0.5115; neighbours 1 H at 1.19 Å, 5 B at 1.75–1.77 Å
B ×4 at 0.7310 0.5943 0.4480; neighbours 1 H at 1.18 Å, 5 B at 1.73–1.80 Å
B ×4 at 0.5108 0.6301 0.4469; neighbours 1 H at 1.18 Å, 5 B at 1.74–1.77 Å
B ×4 at 0.4706 0.7513 0.4319; neighbours 1 H at 1.19 Å, 5 B at 1.72–1.78 Å
B ×4 at 0.8128 0.6943 0.3943; neighbours 2 H at 1.18–1.30 Å, 4 B at 1.75–1.97 Å
B ×4 at 0.6785 0.6005 0.2703; neighbours 2 H at 1.36 Å, 1 N at 1.43 Å, 3 B at 1.73–1.78 Å
B ×4 at 0.4732 0.5719 0.2922; neighbours 2 H at 1.18–1.30 Å, 4 B at 1.74–1.97 Å
B ×4 at 0.3022 0.6763 0.2815; neighbours 2 H at 1.18–1.32 Å, 4 B at 1.75–1.97 Å
B ×4 at 0.3695 0.7888 0.2531; neighbours 3 H at 1.18–1.33 Å, 3 B at 1.72–1.78 Å
B ×4 at 0.6413 0.7979 0.3853; neighbours 2 H at 1.18–1.32 Å, 4 B at 1.75–1.97 Å
H ×4 at 0.8534 0.7258 0.6358; neighbours 1 B at 1.19 Å
H ×4 at 0.8446 0.5363 0.5300; neighbours 1 B at 1.18 Å
H ×4 at 0.4626 0.5873 0.5172; neighbours 1 B at 1.18 Å
H ×4 at 0.4237 0.7893 0.5069; neighbours 1 B at 1.19 Å
H ×4 at 0.9837 0.7104 0.4288; neighbours 1 B at 1.18 Å
H ×4 at 0.3936 0.4987 0.2526; neighbours 1 B at 1.18 Å
H ×4 at 0.1274 0.6594 0.2363; neighbours 1 B at 1.18 Å
H ×4 at 0.2544 0.8503 0.1865; neighbours 1 B at 1.18 Å
H ×4 at 0.7192 0.8719 0.4192; neighbours 1 B at 1.18 Å
H ×4 at 0.7007 0.6917 0.2497; neighbours 2 B at 1.30–1.36 Å
H ×4 at 0.4694 0.6079 0.1797; neighbours 2 B at 1.30–1.36 Å
H ×4 at 0.2985 0.7136 0.1681; neighbours 2 B at 1.32 Å
H ×4 at 0.5297 0.7972 0.2390; neighbours 2 B at 1.32–1.33 Å
C ×4 at 0.8324 0.4929 0.1601; neighbours 1 N at 1.19 Å, 1 S at 1.58 Å
S ×4 at 0.9380 0.4252 0.1061; neighbours 1 C at 1.58 Å
N ×4 at 0.7535 0.5445 0.2005; neighbours 1 C at 1.19 Å, 1 B at 1.43 Å
Volume 251.2 Å³ per formula unit, formation energy -0.041 eV/atom

CH5BN2S
Space group Pnma (No. 62), 40 atoms in the conventional cell
Cell: a = 9.087 Å, b = 6.542 Å, c = 7.086 Å
B ×4 at 0.2333 0.2500 0.8173; neighbours 2 H at 1.20 Å, 2 N at 1.53–1.58 Å
H ×4 at 0.2593 0.2500 0.5117; neighbours 1 N at 1.02 Å
H ×8 at 0.3920 0.3758 0.6195; neighbours 1 N at 1.02 Å
H ×8 at 0.1605 0.4037 0.8235; neighbours 1 B at 1.20 Å
C ×4 at 0.4411 0.2500 0.0883; neighbours 1 N at 1.17 Å, 1 S at 1.62 Å
S ×4 at 0.5723 0.2500 0.2436; neighbours 1 C at 1.62 Å
N ×4 at 0.3467 0.2500 0.9764; neighbours 1 C at 1.17 Å, 1 B at 1.53 Å
N ×4 at 0.3260 0.2500 0.6280; neighbours 3 H at 1.02 Å, 1 B at 1.58 Å
Volume 105.3 Å³ per formula unit, formation energy -0.225 eV/atom

C21H50B2N2Si
Space group Pna2_1 (No. 33), 304 atoms in the conventional cell
Cell: a = 18.051 Å, b = 10.090 Å, c = 13.517 Å
Si: neighbours 1 N at 1.79 Å, 3 C at 1.87 Å
B: neighbours 0 to 1 H at 1.20 Å, 1 to 2 N at 1.41–1.49 Å, 0 to 2 C at 1.61 Å
H: neighbours 0 to 1 B at 1.20 Å, 0 to 1 C at 1.08 Å
C: neighbours 0 to 3 H at 1.08 Å, 0 to 1 Si at 1.87 Å, 0 to 3 C at 1.53–1.55 Å, 0 to 1 N at 1.49 Å, 0 to 1 B at 1.61 Å
N: neighbours 1 to 2 B at 1.41–1.49 Å, 1 C at 1.49 Å, 0 to 1 Si at 1.79 Å
Volume 615.5 Å³ per formula unit, formation energy -0.201 eV/atom

UH36B6C6N3
Space group P2_1/c (No. 14), 208 atoms in the conventional cell
Cell: a = 15.606 Å, b = 10.028 Å, c = 11.266 Å, β = 97.27 °
U ×4 at 0.2650 0.3386 0.8362; neighbours 13 H at 2.36–2.48 Å
B ×4 at 0.1710 0.1132 0.8884; neighbours 3 H at 1.20–1.24 Å, 1 N at 1.57 Å
B ×4 at 0.0963 0.2741 0.7320; neighbours 3 H at 1.20–1.24 Å, 1 N at 1.57 Å
B ×4 at 0.2628 0.5295 0.0169; neighbours 3 H at 1.20–1.24 Å, 1 N at 1.57 Å
B ×4 at 0.2409 0.6173 0.8011; neighbours 3 H at 1.20–1.23 Å, 1 N at 1.58 Å
B ×4 at 0.4420 0.2941 0.8130; neighbours 3 H at 1.20–1.23 Å, 1 N at 1.57 Å
B ×4 at 0.3381 0.2868 0.6206; neighbours 3 H at 1.22 Å, 1 N at 1.57 Å
H ×4 at 0.0033 0.0429 0.9029; neighbours 1 C at 1.09 Å
H ×4 at 0.0202 0.2161 0.9302; neighbours 1 C at 1.09 Å
H ×4 at 0.9535 0.1616 0.7990; neighbours 1 C at 1.09 Å
H ×4 at 0.0207 0.0460 0.6432; neighbours 1 C at 1.09 Å
H ×4 at 0.1347 0.0239 0.6616; neighbours 1 C at 1.09 Å
H ×4 at 0.0697 0.9330 0.7525; neighbours 1 C at 1.09 Å
H ×4 at 0.1387 0.7939 0.8997; neighbours 1 C at 1.09 Å
H ×4 at 0.1071 0.6292 0.9337; neighbours 1 C at 1.09 Å
H ×4 at 0.1557 0.7354 0.0499; neighbours 1 C at 1.09 Å
H ×4 at 0.3041 0.7894 0.0634; neighbours 1 C at 1.09 Å
H ×4 at 0.3693 0.7218 0.9601; neighbours 1 C at 1.09 Å
H ×4 at 0.2917 0.8475 0.9125; neighbours 1 C at 1.09 Å
H ×4 at 0.4828 0.3748 0.5273; neighbours 1 C at 1.09 Å
H ×4 at 0.4558 0.4836 0.6418; neighbours 1 C at 1.09 Å
H ×4 at 0.5517 0.3863 0.6657; neighbours 1 C at 1.09 Å
H ×4 at 0.5401 0.1450 0.6877; neighbours 1 C at 1.09 Å
H ×4 at 0.4358 0.0704 0.6775; neighbours 1 C at 1.09 Å
H ×4 at 0.4723 0.1401 0.5482; neighbours 1 C at 1.09 Å
H ×4 at 0.2341 0.1066 0.8315; neighbours 1 B at 1.24 Å, 1 U at 2.38 Å
H ×4 at 0.1797 0.2119 0.9545; neighbours 1 B at 1.24 Å, 1 U at 2.37 Å
H ×4 at 0.1667 0.0144 0.9475; neighbours 1 B at 1.20 Å
H ×4 at 0.0337 0.2993 0.6618; neighbours 1 B at 1.20 Å
H ×4 at 0.1080 0.3602 0.8104; neighbours 1 B at 1.23 Å, 1 U at 2.44 Å
H ×4 at 0.1604 0.2693 0.6778; neighbours 1 B at 1.24 Å, 1 U at 2.37 Å
H ×4 at 0.2040 0.4469 0.9910; neighbours 1 B at 1.24 Å, 1 U at 2.36 Å
H ×4 at 0.3308 0.4818 0.9903; neighbours 1 B at 1.24 Å, 1 U at 2.38 Å
H ×4 at 0.2696 0.5543 0.1221; neighbours 1 B at 1.20 Å
H ×4 at 0.2275 0.7127 0.7366; neighbours 1 B at 1.20 Å
H ×4 at 0.3114 0.5664 0.7900; neighbours 1 B at 1.23 Å, 1 U at 2.47 Å
H ×4 at 0.1838 0.5333 0.7746; neighbours 1 B at 1.23 Å, 1 U at 2.38 Å
H ×4 at 0.4126 0.4039 0.8362; neighbours 1 B at 1.23 Å, 1 U at 2.40 Å
H ×4 at 0.3967 0.2056 0.8486; neighbours 1 B at 1.23 Å, 1 U at 2.44 Å
H ×4 at 0.5155 0.2846 0.8599; neighbours 1 B at 1.20 Å
H ×4 at 0.3304 0.2741 0.5121; neighbours 1 B at 1.22 Å, 1 U at 2.39 Å
H ×4 at 0.2989 0.1990 0.6666; neighbours 1 B at 1.22 Å, 1 U at 2.48 Å
H ×4 at 0.3092 0.3972 0.6421; neighbours 1 B at 1.23 Å, 1 U at 2.45 Å
C ×4 at 0.0110 0.1395 0.8613; neighbours 3 H at 1.09 Å, 1 N at 1.48 Å
C ×4 at 0.0777 0.0276 0.7076; neighbours 3 H at 1.09 Å, 1 N at 1.48 Å
C ×4 at 0.1548 0.7072 0.9563; neighbours 3 H at 1.09 Å, 1 N at 1.48 Å
C ×4 at 0.3058 0.7610 0.9704; neighbours 3 H at 1.09 Å, 1 N at 1.48 Å
C ×4 at 0.4849 0.3884 0.6235; neighbours 3 H at 1.09 Å, 1 N at 1.48 Å
C ×4 at 0.4735 0.1504 0.6446; neighbours 3 H at 1.09 Å, 1 N at 1.48 Å
N ×4 at 0.0878 0.1366 0.7966; neighbours 2 C at 1.48 Å, 2 B at 1.57 Å
N ×4 at 0.2407 0.6558 0.9367; neighbours 2 C at 1.48 Å, 2 B at 1.57 Å
N ×4 at 0.4358 0.2801 0.6731; neighbours 2 C at 1.48 Å, 2 B at 1.57 Å
Volume 437.2 Å³ per formula unit, formation energy -0.222 eV/atom

NaB9CH10
Space group Pnma (No. 62), 84 atoms in the conventional cell
Cell: a = 9.846 Å, b = 7.712 Å, c = 10.378 Å
Na ×4 at 0.1450 0.2500 0.3453; neighbours 8 H at 2.25–2.90 Å, 3 B at 2.92–3.00 Å
B ×4 at 0.8184 0.2500 0.3825; neighbours 1 H at 1.19 Å, 4 B at 1.69 Å, 1 Na at 2.92 Å
B ×8 at 0.8167 0.1315 0.6476; neighbours 1 H at 1.19 Å, 1 C at 1.60 Å, 4 B at 1.79–1.83 Å
B ×8 at 0.6413 0.3693 0.5887; neighbours 1 H at 1.18 Å, 1 C at 1.59 Å, 4 B at 1.80–1.84 Å
B ×4 at 0.9043 0.2500 0.5232; neighbours 1 H at 1.19 Å, 5 B at 1.69–1.83 Å, 1 Na at 3.00 Å
B ×8 at 0.7806 0.0816 0.4822; neighbours 1 H at 1.19 Å, 5 B at 1.70–1.83 Å
B ×4 at 0.6574 0.2500 0.4396; neighbours 1 H at 1.19 Å, 5 B at 1.69–1.83 Å, 1 Na at 2.96 Å
H ×4 at 0.6599 0.2500 0.7996; neighbours 1 C at 1.07 Å
H ×4 at 0.8605 0.2500 0.2745; neighbours 1 B at 1.19 Å, 2 Na at 2.46–2.90 Å
H ×8 at 0.8745 0.0363 0.7191; neighbours 1 B at 1.19 Å, 1 Na at 2.31 Å
H ×8 at 0.5525 0.4687 0.6089; neighbours 1 B at 1.18 Å
H ×4 at 0.0248 0.2500 0.5292; neighbours 1 B at 1.19 Å, 1 Na at 2.25 Å
H ×8 at 0.7939 0.9365 0.4455; neighbours 1 B at 1.19 Å, 1 Na at 2.67 Å
H ×4 at 0.5614 0.2500 0.3695; neighbours 1 B at 1.19 Å, 1 Na at 2.38 Å
C ×4 at 0.6970 0.2500 0.7023; neighbours 1 H at 1.07 Å, 4 B at 1.59 Å
Volume 197.0 Å³ per formula unit, formation energy -0.198 eV/atom

NaB11CH12
Space group Pca2_1 (No. 29), 100 atoms in the conventional cell
Cell: a = 9.501 Å, b = 9.347 Å, c = 10.022 Å
Na ×4 at 0.3881 0.6493 0.1031; neighbours 6 H at 2.26–2.41 Å, 5 B at 2.81–2.90 Å
B ×4 at 0.3187 0.2886 0.9532; neighbours 1 H at 1.18 Å, 1 C at 1.70 Å, 4 B at 1.77 Å
B ×4 at 0.4425 0.2771 0.8220; neighbours 1 H at 1.19 Å, 1 C at 1.69 Å, 4 B at 1.76 Å
B ×4 at 0.5658 0.1411 0.8612; neighbours 1 H at 1.18 Å, 1 C at 1.70 Å, 4 B at 1.76 Å
B ×4 at 0.5174 0.0679 0.0180; neighbours 1 H at 1.18 Å, 1 C at 1.70 Å, 4 B at 1.77 Å
B ×4 at 0.3654 0.1592 0.0746; neighbours 1 H at 1.18 Å, 1 C at 1.70 Å, 4 B at 1.76 Å
B ×4 at 0.4100 0.3404 0.0993; neighbours 1 H at 1.19 Å, 5 B at 1.76–1.78 Å, 1 Na at 2.90 Å
B ×4 at 0.4578 0.4139 0.9417; neighbours 1 H at 1.19 Å, 5 B at 1.76–1.78 Å, 1 Na at 2.81 Å
B ×4 at 0.6104 0.3228 0.8854; neighbours 1 H at 1.19 Å, 5 B at 1.77 Å, 1 Na at 2.84 Å
B ×4 at 0.6563 0.1927 0.0069; neighbours 1 H at 1.19 Å, 5 B at 1.76–1.78 Å, 1 Na at 2.82 Å
B ×4 at 0.5330 0.2037 0.1403; neighbours 1 H at 1.19 Å, 5 B at 1.77 Å
B ×4 at 0.5897 0.3618 0.0574; neighbours 1 H at 1.19 Å, 5 B at 1.77 Å, 1 Na at 2.87 Å
H ×4 at 0.3291 0.0528 0.8592; neighbours 1 C at 1.08 Å
H ×4 at 0.1987 0.3094 0.9276; neighbours 1 B at 1.18 Å
H ×4 at 0.4021 0.2911 0.7105; neighbours 1 B at 1.19 Å, 1 Na at 2.33 Å
H ×4 at 0.6086 0.0660 0.7754; neighbours 1 B at 1.18 Å
H ×4 at 0.5288 0.9430 0.0348; neighbours 1 B at 1.18 Å
H ×4 at 0.2753 0.0951 0.1293; neighbours 1 B at 1.18 Å
H ×4 at 0.3542 0.4087 0.1843; neighbours 1 B at 1.19 Å, 1 Na at 2.41 Å
H ×4 at 0.4372 0.5351 0.9094; neighbours 1 B at 1.19 Å, 1 Na at 2.26 Å
H ×4 at 0.6980 0.3801 0.8194; neighbours 1 B at 1.19 Å, 1 Na at 2.33 Å
H ×4 at 0.7750 0.1550 0.0233; neighbours 1 B at 1.19 Å, 1 Na at 2.27 Å
H ×4 at 0.5641 0.1772 0.2524; neighbours 1 B at 1.19 Å
H ×4 at 0.6598 0.4498 0.1120; neighbours 1 B at 1.19 Å, 1 Na at 2.36 Å
C ×4 at 0.3947 0.1304 0.9094; neighbours 1 H at 1.08 Å, 5 B at 1.69 Å
Volume 222.5 Å³ per formula unit, formation energy -0.251 eV/atom